## Lowest-energy products of mixtures of solids, 0 K (calculated)

HoF3 + Gd: no products of lower energy found
Na2Te + Er: no products of lower energy found
Cs2Te + Sc: no products of lower energy found
4 PdSe2 + 4 Sn ⟶ 2 PdSe + Pd2Sn + 3 SnSe2   -81 ± 14 kcal/mol

* * *

MgBr2 + WBr4: no products of lower energy found
OsTe2 + BaTe: no products of lower energy found